# Crystal structures (calculated, ±5 kJ/mol per atom)

BePt2B
Space group Imm2 (No. 44), 8 atoms in the conventional cell
Cell: a = 3.162 Å, b = 6.480 Å, c = 4.370 Å
Be ×2 at 0.0000 0.5000 0.7294; neighbours 2 B at 2.14 Å, 8 Pt at 2.42–2.74 Å
B ×2 at 0.5000 0.5000 0.3987; neighbours 2 Be at 2.14 Å, 6 Pt at 2.26–2.29 Å
Pt ×4 at 0.0000 0.2896 0.1860; neighbours 3 B at 2.26–2.29 Å, 4 Be at 2.42–2.74 Å, 7 Pt at 2.73–3.16 Å
Volume 44.8 Å³ per formula unit, formation energy -107 kJ/mol

Ni4La3P4O2
Space group I4/mmm (No. 139), 26 atoms in the conventional cell
Cell: a = 3.986 Å, c = 26.317 Å
La ×4 at 0.0000 0.0000 0.2975; neighbours 4 O at 2.35 Å, 4 P at 3.35 Å, 4 Ni at 3.51 Å
La ×2 at 0.0000 0.0000 0.0000; neighbours 10 P at 3.10–3.52 Å, 8 Ni at 3.15 Å, 4 La at 3.99 Å
Ni ×8 at 0.0000 0.5000 0.0927; neighbours 4 P at 2.27–2.30 Å, 4 Ni at 2.82 Å, 4 La at 3.15–3.51 Å
P ×4 at 0.0000 0.0000 0.1339; neighbours 4 Ni at 2.27 Å, 5 La at 3.35–3.52 Å
P ×4 at 0.0000 0.0000 0.4510; neighbours 4 Ni at 2.30 Å, 4 La at 3.10 Å
O ×4 at 0.0000 0.5000 0.2500; neighbours 4 La at 2.35 Å
Volume 209.1 Å³ per formula unit, formation energy -2116 kJ/mol

Rb4MgCu2Nb2S8
Space group C2 (No. 5), 34 atoms in the conventional cell
Cell: a = 5.757 Å, b = 23.537 Å, c = 7.143 Å, β = 112.06 °
Rb ×2 at 0.0000 0.0751 0.0000; neighbours 8 S at 3.48–3.68 Å
Rb ×2 at 0.5000 0.2175 0.0000; neighbours 8 S at 3.47–3.79 Å
Rb ×2 at 0.0000 0.9510 0.5000; neighbours 8 S at 3.26–3.64 Å
Rb ×2 at 0.5000 0.8231 0.5000; neighbours 8 S at 3.47–3.64 Å
Mg ×2 at 0.5000 0.0205 0.5000; neighbours 4 S at 2.41–2.47 Å
Nb ×2 at 0.0000 0.1486 0.5000; neighbours 4 S at 2.29–2.40 Å
Nb ×2 at 0.0000 0.8957 0.0000; neighbours 4 S at 2.29–2.40 Å
Cu ×2 at 0.5000 0.1470 0.5000; neighbours 4 S at 2.35–2.41 Å
Cu ×2 at 0.5000 0.9010 0.0000; neighbours 4 S at 2.36–2.41 Å
S ×4 at 0.1608 0.8429 0.8075; neighbours 1 Nb at 2.29 Å, 1 Cu at 2.36 Å, 4 Rb at 3.26–3.64 Å
S ×4 at 0.3388 0.9529 0.2157; neighbours 1 Nb at 2.40 Å, 1 Cu at 2.41 Å, 1 Mg at 2.47 Å, 4 Rb at 3.30–3.59 Å
S ×4 at 0.1501 0.2006 0.2990; neighbours 1 Nb at 2.29 Å, 1 Cu at 2.35 Å, 4 Rb at 3.47–3.57 Å
S ×4 at 0.6701 0.0840 0.3186; neighbours 1 Nb at 2.40 Å, 1 Cu at 2.41 Å, 1 Mg at 2.41 Å, 4 Rb at 3.48–3.79 Å
Volume 448.5 Å³ per formula unit, formation energy -1762 kJ/mol

CsY3O5
Space group Pnma (No. 62), 36 atoms in the conventional cell
Cell: a = 10.405 Å, b = 3.474 Å, c = 17.309 Å
Cs ×4 at 0.0397 0.7500 0.6264; neighbours 8 O at 3.09–3.52 Å
Y ×4 at 0.0962 0.7500 0.1622; neighbours 6 O at 2.15–2.58 Å
Y ×4 at 0.1516 0.2500 0.9883; neighbours 6 O at 2.16–2.47 Å
Y ×4 at 0.1966 0.7500 0.8169; neighbours 6 O at 2.16–2.52 Å
O ×4 at 0.0261 0.7500 0.9202; neighbours 6 Y at 2.43–2.58 Å
O ×4 at 0.0815 0.2500 0.7719; neighbours 3 Y at 2.17–2.25 Å, 2 Cs at 3.09 Å
O ×4 at 0.1772 0.2500 0.2175; neighbours 3 Y at 2.15 Å, 2 Cs at 3.34–3.52 Å
O ×4 at 0.2179 0.7500 0.0545; neighbours 3 Y at 2.19–2.25 Å, 2 Cs at 3.31 Å
O ×4 at 0.2231 0.7500 0.3885; neighbours 3 Y at 2.16–2.29 Å, 2 Cs at 3.25 Å
Volume 156.4 Å³ per formula unit, formation energy -3065 kJ/mol

ZnMn2Se4
Space group Fd-3m (No. 227), 56 atoms in the conventional cell, origin choice 2
Cell: a = 10.616 Å
Mn ×16 at 0.5000 0.7500 0.2500; neighbours 6 Se at 2.57 Å
Zn ×8 at 0.6250 0.6250 0.6250; neighbours 4 Se at 2.44 Å
Se ×32 at 0.7580 0.9920 0.9920; neighbours 1 Zn at 2.44 Å, 3 Mn at 2.57 Å
Volume 149.5 Å³ per formula unit, formation energy -496 kJ/mol

SrH12B12O8
Space group P1 (No. 1), 33 atoms in the conventional cell
Cell: a = 6.869 Å, b = 7.264 Å, c = 7.344 Å, α = 107.70 °, β = 92.84 °, γ = 91.21 °
Sr ×1 at 0.5630 0.0632 0.9355; neighbours 3 O at 2.42–2.71 Å, 5 H at 2.44–2.70 Å, 5 B at 3.02–3.33 Å
B ×1 at 0.6065 0.7182 0.5872; neighbours 1 H at 1.19 Å, 5 B at 1.75 Å, 1 Sr at 3.02 Å
B ×1 at 0.6037 0.5562 0.3526; neighbours 1 H at 1.18 Å, 5 B at 1.76–1.78 Å
B ×1 at 0.3838 0.6085 0.4709; neighbours 1 H at 1.18 Å, 5 B at 1.76–1.78 Å
B ×1 at 0.5110 0.1990 0.4559; neighbours 1 H at 1.19 Å, 1 O at 1.47 Å, 2 B at 1.76–1.83 Å
B ×1 at 0.5207 0.4329 0.7858; neighbours 1 H at 1.19 Å, 1 O at 1.47 Å, 2 B at 1.76–1.80 Å
B ×1 at 0.7583 0.3522 0.6240; neighbours 1 H at 1.18 Å, 1 O at 1.61 Å, 3 B at 1.80–1.90 Å
B ×1 at 0.6956 0.6077 0.7545; neighbours 1 H at 1.19 Å, 5 B at 1.75–1.88 Å, 1 Sr at 3.33 Å
B ×1 at 0.6903 0.3346 0.3655; neighbours 1 H at 1.19 Å, 5 B at 1.74–1.90 Å, 1 Sr at 3.24 Å
B ×1 at 0.3182 0.4183 0.5595; neighbours 1 H at 1.18 Å, 3 B at 1.76 Å
B ×1 at 0.4332 0.3665 0.3409; neighbours 1 H at 1.20 Å, 5 B at 1.76–1.79 Å, 1 Sr at 3.30 Å
B ×1 at 0.4366 0.6293 0.7159; neighbours 1 H at 1.20 Å, 5 B at 1.76–1.81 Å, 1 Sr at 3.15 Å
B ×1 at 0.7903 0.5487 0.5263; neighbours 1 H at 1.18 Å, 5 B at 1.74–1.80 Å
H ×1 at 0.6419 0.8851 0.6098; neighbours 1 B at 1.19 Å, 1 Sr at 2.44 Å
H ×1 at 0.6338 0.6110 0.2202; neighbours 1 B at 1.18 Å
H ×1 at 0.2586 0.6958 0.4228; neighbours 1 B at 1.18 Å
H ×1 at 0.4818 0.0316 0.3732; neighbours 1 B at 1.19 Å
H ×1 at 0.4976 0.4318 0.9451; neighbours 1 B at 1.19 Å, 1 Sr at 2.70 Å
H ×1 at 0.8964 0.2799 0.6704; neighbours 1 B at 1.18 Å
H ×1 at 0.7808 0.7049 0.8981; neighbours 1 B at 1.19 Å
H ×1 at 0.7808 0.2378 0.2388; neighbours 1 B at 1.19 Å, 1 Sr at 2.58 Å
H ×1 at 0.1761 0.3415 0.5897; neighbours 1 B at 1.18 Å
H ×1 at 0.3413 0.2794 0.1968; neighbours 1 B at 1.20 Å, 1 Sr at 2.65 Å
H ×1 at 0.3503 0.7321 0.8430; neighbours 1 B at 1.20 Å, 1 Sr at 2.67 Å
H ×1 at 0.9580 0.5854 0.5203; neighbours 1 B at 1.18 Å
O ×1 at 0.9176 0.0862 0.9258; neighbours 1 O at 1.33 Å, 1 Sr at 2.44 Å
O ×1 at 0.5658 0.2400 0.6602; neighbours 3 B at 1.47–1.61 Å, 1 Sr at 2.71 Å
O ×1 at 0.0549 0.9858 0.8201; neighbours 2 O at 1.33 Å
O ×1 at 0.1253 0.5469 0.0170; neighbours 1 O at 1.21 Å
O ×1 at 0.0791 0.9787 0.2987; neighbours 1 O at 1.21 Å
O ×1 at 0.2240 0.0884 0.8425; neighbours 1 O at 1.34 Å, 1 Sr at 2.42 Å
O ×1 at 0.0039 0.5060 0.1127; neighbours 1 O at 1.21 Å
O ×1 at 0.9206 0.9164 0.3203; neighbours 1 O at 1.21 Å
Volume 348.4 Å³ per formula unit, formation energy -785 kJ/mol

Sr3CdO4
Space group Pm-3m (No. 221), 8 atoms in the conventional cell
Cell: a = 5.026 Å
Sr ×3 at 0.5000 0.0000 0.5000; neighbours 6 O at 2.51 Å
Cd ×1 at 0.0000 0.0000 0.0000; neighbours 6 O at 2.51 Å
O ×1 at 0.5000 0.5000 0.5000; neighbours 6 Sr at 2.51 Å
O ×3 at 0.5000 0.0000 0.0000; neighbours 4 Sr at 2.51 Å, 2 Cd at 2.51 Å
Volume 127.0 Å³ per formula unit, formation energy -2004 kJ/mol

AuXe2F17
Space group Pnma (No. 62), 80 atoms in the conventional cell
Cell: a = 9.049 Å, b = 8.289 Å, c = 15.455 Å
Au ×4 at 0.1549 0.7500 0.0286; neighbours 6 F at 1.88–1.90 Å
Xe ×4 at 0.2952 0.7500 0.6643; neighbours 6 F at 1.83–2.26 Å
Xe ×4 at 0.3144 0.2500 0.8837; neighbours 6 F at 1.82–2.24 Å
F ×4 at 0.5461 0.7500 0.5767; neighbours 1 Au at 1.90 Å
F ×4 at 0.2488 0.7500 0.7793; neighbours 1 Xe at 1.83 Å
F ×4 at 0.2042 0.7500 0.5283; neighbours 2 Xe at 2.24–2.26 Å
F ×8 at 0.5768 0.4109 0.2946; neighbours 1 Xe at 1.88 Å
F ×8 at 0.1484 0.5953 0.6659; neighbours 1 Xe at 1.85 Å
F ×8 at 0.4466 0.4071 0.9181; neighbours 1 Xe at 1.85 Å
F ×4 at 0.2632 0.7500 0.1323; neighbours 1 Au at 1.88 Å
F ×4 at 0.6689 0.2500 0.0356; neighbours 1 Au at 1.88 Å
F ×4 at 0.4379 0.2500 0.7903; neighbours 1 Xe at 1.82 Å
F ×8 at 0.6558 0.9781 0.4719; neighbours 1 Au at 1.89 Å
F ×8 at 0.2748 0.5886 0.3162; neighbours 1 Xe at 1.88 Å
F ×4 at 0.4763 0.7500 0.4061; neighbours 1 Au at 1.90 Å
Volume 289.8 Å³ per formula unit, formation energy -1177 kJ/mol